Relaxed crystal structure (computed, ±0.07 eV per atom)

### Th7Pt3
Space group P6_3mc (No. 186), 20 atoms in the conventional cell
Cell: a = 10.089 Å, c = 6.330 Å
Th ×6 at 0.4576 0.5424 0.2840; neighbours 4 Pt at 2.94–3.54 Å, 11 Th at 3.49–4.05 Å
Th ×6 at 0.2542 0.1271 0.4955; neighbours 4 Pt at 2.94–3.73 Å, 11 Th at 3.63–3.87 Å
Th ×2 at 0.6667 0.3333 0.3250; neighbours 3 Pt at 3.04 Å, 12 Th at 3.63–4.05 Å
Pt ×6 at 0.8113 0.6227 0.0595; neighbours 9 Th at 2.94–3.73 Å
Volume 279.0 Å³ per formula unit, formation energy -7.02 eV per formula unit